# Mixtures of solids and their lowest-energy products at 0 K (computed, from a machine-learned potential)

CdSe + GeSe2: no products of lower energy found
3 PCl5 + 5 Tb → 3 P + 5 TbCl3   -896 ± 10 kcal/mol
AuBr3 + BaBr2: no products of lower energy found
BaS + K: no products of lower energy found
IrO2 + Cr2O3: no products of lower energy found
PuSe2 + OsSe2: no products of lower energy found
TcS2 + FeS: no products of lower energy found
DyF3 + U: no products of lower energy found

---

SmF3 + FeF2: no products of lower energy found
OsCl4 + Zr = Os + ZrCl4   -179 ± 3 kcal/mol
3 GeI2 + 3 Co = 2 CoGe + CoI2 + GeI4   -15 ± 5 kcal/mol
Ga2S3 + As2S3: no products of lower energy found

---

TcBr4 + EuBr2: no products of lower energy found
PmI3 + TbI3: no products of lower energy found
DyCl3 + Au: no products of lower energy found
XeF2 + AlF3: no products of lower energy found
MgO + Au2O3: no products of lower energy found
TiCl4 + TbCl3: no products of lower energy found
Tm2Te3 + Sc2Te3: no products of lower energy found
ScBr3 + CdBr2: no products of lower energy found

---

HoBr3 + 3 K -> Ho + 3 KBr   −375 ± 13 kJ/mol
AlN + DyN: no products of lower energy found
Er2Te3 + PdTe: no products of lower energy found
2 BI3 + 3 Fe -> 2 B + 3 FeI2   −263 ± 20 kJ/mol
Np2S5 + RuS2: no products of lower energy found
RbBr + TiBr4: no products of lower energy found
TiTe2 + WTe2: no products of lower energy found
3 PbS + 2 Dy -> 3 Pb + Dy2S3   −870 ± 30 kJ/mol